Crystal structures (calculated, ±3 kJ/mol per atom)

### Fe3Se
Space group Pm-3m (No. 221), 4 atoms in the conventional cell
Cell: a = 3.746 Å
Fe ×3 at 0.0000 0.5000 0.5000; neighbours 8 Fe at 2.65 Å, 4 Se at 2.65 Å
Se ×1 at 0.0000 0.0000 0.0000; neighbours 12 Fe at 2.65 Å
Volume 52.6 Å³ per formula unit, formation energy 42 kJ/mol

### FeSi2Se4
Space group C2/m (No. 12), 14 atoms in the conventional cell
Cell: a = 15.280 Å, b = 3.586 Å, c = 6.430 Å, β = 114.63 °
Fe ×2 at 0.5000 0.5000 0.0000; neighbours 6 Se at 2.62–2.85 Å
Si ×4 at 0.9184 0.5000 0.3947; neighbours 3 Se at 2.22–2.33 Å, 1 Si at 2.29 Å
Se ×4 at 0.8619 0.0000 0.5348; neighbours 2 Si at 2.33 Å, 1 Fe at 2.85 Å
Se ×4 at 0.8793 0.5000 0.0215; neighbours 1 Si at 2.22 Å, 2 Fe at 2.62 Å
Volume 160.1 Å³ per formula unit, formation energy -289 kJ/mol